# Crystal structures (calculated, machine-learned potential, ±0.7 kcal/mol per atom)

In2O3
Space group Pnma (No. 62), 20 atoms in the conventional cell
Cell: a = 14.168 Å, b = 3.271 Å, c = 5.417 Å
In ×4 at 0.5349 0.7500 0.7442; neighbours 6 O at 2.07–2.38 Å
In ×4 at 0.3128 0.7500 0.7498; neighbours 6 O at 2.07–2.41 Å
O ×4 at 0.0804 0.2500 0.9659; neighbours 4 In at 2.09–2.22 Å
O ×4 at 0.5744 0.7500 0.1124; neighbours 5 In at 2.07–2.41 Å
O ×4 at 0.7403 0.2500 0.8935; neighbours 3 In at 2.07 Å
Volume 62.8 Å³ per formula unit, formation energy -209 kcal/mol

In2O3
Space group R-3c (No. 167), 30 atoms in the conventional cell
Cell: a = 5.467 Å, c = 14.452 Å
In ×12 at 0.3333 0.6667 0.8095; neighbours 6 O at 2.11–2.24 Å
O ×18 at 0.9631 0.6298 0.5833; neighbours 4 In at 2.11–2.24 Å
Volume 62.4 Å³ per formula unit, formation energy -220 kcal/mol
Same arrangement of atoms: Ho2S3, In2S3, Fe2O3, Ga2O3